## Relaxed crystal structures (calculated, ±0.05 eV/atom)

### Cr3H8N2O10
Space group Pbca (No. 61), 184 atoms in the conventional cell
Cell: a = 9.270 Å, b = 18.911 Å, c = 11.099 Å
Cr ×8; neighbours 4 O at 1.61–1.82 Å
Cr ×8; neighbours 4 O at 1.59–1.74 Å
Cr ×8; neighbours 4 O at 1.60–1.83 Å
H ×8; neighbours 1 N at 1.02 Å
H ×8; neighbours 1 N at 1.02 Å
H ×8; neighbours 1 N at 1.03 Å
H ×8; neighbours 1 N at 1.03 Å
H ×8; neighbours 1 N at 1.03 Å
H ×8; neighbours 1 N at 1.03 Å
H ×8; neighbours 1 N at 1.02 Å
H ×8; neighbours 1 N at 1.03 Å
N ×8; neighbours 4 H at 1.02 Å
N ×8; neighbours 4 H at 1.02 Å
O ×8; neighbours 1 Cr at 1.60 Å
O ×8; neighbours 1 Cr at 1.59 Å
O ×8; neighbours 1 Cr at 1.59 Å
O ×8; neighbours 1 Cr at 1.61 Å
O ×8; neighbours 2 Cr at 1.74–1.83 Å
O ×8; neighbours 1 Cr at 1.62 Å
O ×8; neighbours 1 Cr at 1.62 Å
O ×8; neighbours 2 Cr at 1.74–1.82 Å
O ×8; neighbours 1 Cr at 1.61 Å
O ×8; neighbours 1 Cr at 1.61 Å
Volume 243.2 Å³ per formula unit, formation energy -1.134 eV/atom

### KGaF4
Space group Pnma (No. 62), 48 atoms in the conventional cell
Cell: a = 12.106 Å, b = 7.425 Å, c = 7.589 Å
K ×4; neighbours 9 F at 2.65–3.06 Å
K ×4; neighbours 7 F at 2.60–2.82 Å
Ga ×8; neighbours 6 F at 1.82–1.93 Å
F ×8; neighbours 1 Ga at 1.82 Å, 3 K at 2.60–2.65 Å
F ×8; neighbours 1 Ga at 1.82 Å, 3 K at 2.61–2.68 Å
F ×8; neighbours 2 Ga at 1.92 Å, 1 K at 3.06 Å
F ×4; neighbours 2 Ga at 1.93 Å, 1 K at 2.82 Å
F ×4; neighbours 2 Ga at 1.92 Å, 1 K at 2.93 Å
Volume 85.3 Å³ per formula unit, formation energy -3.057 eV/atom

### Ba2PCl
Space group R-3m (No. 166), 12 atoms in the conventional cell
Cell: a = 4.616 Å, c = 22.380 Å
Ba ×6; neighbours 3 P at 3.15 Å, 3 Cl at 3.36 Å
P ×3; neighbours 6 Ba at 3.15 Å
Cl ×3; neighbours 6 Ba at 3.36 Å
Volume 137.7 Å³ per formula unit, formation energy -1.946 eV/atom

### NSF
Space group P-42_1c (No. 114), 24 atoms in the conventional cell
Cell: a = 9.070 Å, c = 4.171 Å
S ×8; neighbours 2 N at 1.54–1.65 Å, 1 F at 1.61 Å
N ×8; neighbours 2 S at 1.54–1.65 Å
F ×8; neighbours 1 S at 1.61 Å
Volume 42.9 Å³ per formula unit, formation energy -0.234 eV/atom

### Er6TeO12
Space group P-1 (No. 2), 19 atoms in the conventional cell
Cell: a = 6.244 Å, b = 6.484 Å, c = 9.362 Å, α = 86.77 °, β = 71.32 °, γ = 65.82 °
Er ×2; neighbours 6 O at 2.18–2.43 Å
Er ×2; neighbours 6 O at 2.13–2.62 Å
Er ×2; neighbours 5 O at 2.12–2.52 Å
Te ×1; neighbours 6 O at 1.88–1.96 Å
O ×2; neighbours 1 Te at 1.89 Å, 3 Er at 2.23–2.62 Å
O ×2; neighbours 1 Te at 1.96 Å, 3 Er at 2.29–2.52 Å
O ×2; neighbours 1 Te at 1.88 Å, 2 Er at 2.29–2.37 Å
O ×2; neighbours 3 Er at 2.12–2.30 Å
O ×2; neighbours 3 Er at 2.12–2.22 Å
O ×2; neighbours 3 Er at 2.17 Å
Volume 326.4 Å³ per formula unit, formation energy -3.186 eV/atom

### MgCo4Ni2O8
Space group Imm2 (No. 44), 30 atoms in the conventional cell
Cell: a = 5.778 Å, b = 6.374 Å, c = 8.268 Å
Mg ×2; neighbours 4 O at 1.90–1.99 Å
Co ×2; neighbours 6 O at 1.95–2.19 Å
Co ×4; neighbours 5 O at 1.82–2.05 Å
Co ×2; neighbours 6 O at 2.00–2.25 Å
Ni ×4; neighbours 6 O at 2.02–2.23 Å
O ×4; neighbours 1 Mg at 1.90 Å, 2 Ni at 2.04 Å, 2 Co at 2.15–2.25 Å
O ×4; neighbours 3 Co at 1.95 Å, 1 Ni at 2.02 Å
O ×4; neighbours 1 Mg at 1.99 Å, 3 Co at 2.00–2.05 Å, 1 Ni at 2.09 Å
O ×4; neighbours 3 Co at 1.82–2.19 Å, 2 Ni at 2.23 Å
Volume 152.3 Å³ per formula unit, formation energy -1.290 eV/atom

### LuIr
Space group Pm-3m (No. 221), 2 atoms in the conventional cell
Cell: a = 3.322 Å
Lu ×1; neighbours 8 Ir at 2.88 Å, 6 Lu at 3.32 Å
Ir ×1; neighbours 8 Lu at 2.88 Å, 6 Ir at 3.32 Å
Volume 36.7 Å³ per formula unit, formation energy -0.923 eV/atom

### Li5MgTi12O24
Space group P3m1 (No. 156), 42 atoms in the conventional cell
Cell: a = 5.924 Å, c = 14.584 Å
Li ×1; neighbours 4 O at 1.99–2.03 Å
Li ×1; neighbours 4 O at 1.98 Å
Li ×1; neighbours 4 O at 2.00 Å
Li ×1; neighbours 4 O at 1.96–2.14 Å
Li ×1; neighbours 4 O at 1.95–2.00 Å
Mg ×1; neighbours 6 O at 2.05–2.08 Å
Ti ×3; neighbours 6 O at 1.99 Å
Ti ×3; neighbours 6 O at 1.96–2.08 Å, 2 Ti at 2.89 Å
Ti ×1; neighbours 6 O at 1.98 Å
Ti ×1; neighbours 6 O at 2.00–2.02 Å
Ti ×3; neighbours 6 O at 1.97–2.07 Å
Ti ×1; neighbours 4 O at 1.93–1.95 Å
O ×3; neighbours 3 Ti at 1.99 Å, 1 Li at 1.99 Å
O ×1; neighbours 1 Li at 1.95 Å, 3 Ti at 2.00 Å
O ×3; neighbours 1 Li at 1.98 Å, 3 Ti at 1.98 Å
O ×3; neighbours 1 Li at 1.96 Å, 2 Ti at 1.96 Å, 1 Mg at 2.05 Å
O ×3; neighbours 3 Ti at 1.98–2.01 Å, 1 Li at 2.00 Å
O ×1; neighbours 3 Ti at 1.99 Å, 1 Li at 2.01 Å
O ×1; neighbours 4 Ti at 1.95–2.08 Å
O ×1; neighbours 3 Ti at 1.97 Å, 1 Li at 1.99 Å
O ×3; neighbours 3 Ti at 1.97–2.02 Å, 1 Li at 2.00 Å
O ×3; neighbours 3 Ti at 1.93–2.07 Å, 1 Mg at 2.08 Å
O ×1; neighbours 3 Ti at 1.99 Å, 1 Li at 2.03 Å
O ×1; neighbours 3 Ti at 2.00 Å, 1 Li at 2.14 Å
Volume 443.2 Å³ per formula unit, formation energy -3.059 eV/atom